## Crystal structure (calculated, ±0.05 eV/atom)

### Cd3Ga2N4
Space group C2/c (No. 15), 36 atoms in the conventional cell
Cell: a = 9.512 Å, b = 9.312 Å, c = 5.543 Å, β = 94.85 °
Cd ×8 at 0.1124 0.8455 0.0743; neighbours 4 N at 2.18–2.66 Å, 1 Cd at 2.90 Å
Cd ×4 at 0.0000 0.6214 0.7500; neighbours 4 N at 2.34–2.40 Å, 2 Cd at 2.90 Å
Ga ×8 at 0.7813 0.3861 0.6097; neighbours 4 N at 1.94–2.02 Å
N ×8 at 0.1095 0.7864 0.4913; neighbours 2 Ga at 1.94–2.02 Å, 3 Cd at 2.18–2.40 Å
N ×8 at 0.8133 0.4282 0.9587; neighbours 2 Ga at 1.96–1.97 Å, 3 Cd at 2.21–2.66 Å
Volume 122.3 Å³ per formula unit, formation energy 0.125 eV/atom